# Crystal structures (calculated, ±0.03 eV/atom)

### BiReO4
Space group Cmcm (No. 63), 24 atoms in the conventional cell
Cell: a = 3.827 Å, b = 14.882 Å, c = 5.532 Å
Re ×4 at 0.5000 0.9165 0.2500; neighbours 6 O at 1.86–2.02 Å
Bi ×4 at 0.5000 0.6890 0.2500; neighbours 6 O at 2.24–2.42 Å
O ×8 at 0.5000 0.8123 0.4831; neighbours 1 Re at 2.02 Å, 3 Bi at 2.24–2.42 Å
O ×4 at 0.0000 0.5000 0.5000; neighbours 2 Re at 1.86 Å
O ×4 at 0.0000 0.9104 0.2500; neighbours 2 Re at 1.92 Å
Volume 78.8 Å³ per formula unit, formation energy -1.461 eV/atom

### Li2VO2
Space group P-3m1 (No. 164), 5 atoms in the conventional cell
Cell: a = 3.103 Å, c = 5.171 Å
Li ×2 at 0.3333 0.6667 0.1316; neighbours 4 O at 1.91–2.01 Å
V ×1 at 0.0000 0.0000 0.5000; neighbours 6 O at 2.19 Å
O ×2 at 0.3333 0.6667 0.7424; neighbours 4 Li at 1.91–2.01 Å, 3 V at 2.19 Å
Volume 43.1 Å³ per formula unit, formation energy -2.068 eV/atom

### K2HgVF6
Space group I4/mmm (No. 139), 20 atoms in the conventional cell
Cell: a = 6.582 Å, c = 9.151 Å
K ×4 at 0.0000 0.5000 0.2500; neighbours 12 F at 3.30–3.33 Å
V ×2 at 0.5000 0.5000 0.5000; neighbours 6 F at 1.80–1.86 Å
Hg ×2 at 0.0000 0.0000 0.5000
F ×8 at 0.6996 0.3004 0.5000; neighbours 1 V at 1.86 Å, 4 K at 3.30 Å
F ×4 at 0.0000 0.0000 0.1963; neighbours 1 V at 1.80 Å, 4 K at 3.33 Å
Volume 198.2 Å³ per formula unit, formation energy -2.592 eV/atom

---

# Crystal structures (±0.03 eV per atom)

K2Sn5Cl12
Space group P1 (No. 1), 38 atoms in the conventional cell
Cell: a = 8.986 Å, b = 11.782 Å, c = 11.835 Å, α = 117.22 °, β = 95.99 °, γ = 91.56 °
K ×1; neighbours 7 Cl at 3.05–3.41 Å
K ×1; neighbours 8 Cl at 3.01–3.33 Å
K ×1; neighbours 8 Cl at 3.04–3.75 Å
K ×1; neighbours 8 Cl at 3.04–3.55 Å
Sn ×1; neighbours 4 Cl at 2.51–3.38 Å
Sn ×1; neighbours 4 Cl at 2.43–3.05 Å
Sn ×1; neighbours 5 Cl at 2.56–3.20 Å
Sn ×1; neighbours 4 Cl at 2.57–2.78 Å
Sn ×1; neighbours 4 Cl at 2.53–3.38 Å
Sn ×1; neighbours 6 Cl at 2.56–3.23 Å
Sn ×1; neighbours 7 Cl at 2.53–3.35 Å
Sn ×1; neighbours 6 Cl at 2.51–3.30 Å
Sn ×1; neighbours 5 Cl at 2.55–3.20 Å
Sn ×1; neighbours 5 Cl at 2.50–3.14 Å
Cl ×1; neighbours 1 Sn at 2.60 Å, 3 K at 3.12–3.43 Å
Cl ×1; neighbours 1 Sn at 2.56 Å, 3 K at 3.09–3.75 Å
Cl ×1; neighbours 2 Sn at 2.64–2.74 Å, 1 K at 3.15 Å
Cl ×1; neighbours 2 Sn at 2.51–3.35 Å, 2 K at 3.06–3.14 Å
Cl ×1; neighbours 1 Sn at 2.55 Å, 3 K at 3.01–3.04 Å
Cl ×1; neighbours 1 Sn at 2.50 Å, 3 K at 3.15–3.26 Å
Cl ×1; neighbours 3 Sn at 2.56–3.38 Å, 1 K at 3.20 Å
Cl ×1; neighbours 2 Sn at 2.60–3.05 Å, 1 K at 3.06 Å
Cl ×1; neighbours 2 Sn at 2.68–2.78 Å, 1 K at 3.14 Å
Cl ×1; neighbours 3 Sn at 2.70–3.20 Å
Cl ×1; neighbours 2 Sn at 2.65–2.67 Å, 1 K at 3.18 Å
Cl ×1; neighbours 1 Sn at 2.43 Å, 2 K at 3.33–3.55 Å
Cl ×1; neighbours 2 Sn at 2.53–3.20 Å, 2 K at 3.13–3.54 Å
Cl ×1; neighbours 1 Sn at 2.51 Å, 1 K at 3.15 Å
Cl ×1; neighbours 3 Sn at 2.57–3.23 Å
Cl ×1; neighbours 3 Sn at 2.61–3.38 Å
Cl ×1; neighbours 3 Sn at 2.53–3.20 Å
Cl ×1; neighbours 2 Sn at 2.56–2.98 Å, 1 K at 3.05 Å
Cl ×1; neighbours 3 Sn at 2.54–3.35 Å, 1 K at 3.14 Å
Cl ×1; neighbours 2 Sn at 2.66–2.87 Å, 2 K at 3.41 Å
Cl ×1; neighbours 3 Sn at 2.61–3.22 Å, 1 K at 3.10 Å
Cl ×1; neighbours 3 Sn at 2.58–3.30 Å
Cl ×1; neighbours 2 Sn at 2.62–2.70 Å, 1 K at 3.55 Å
Cl ×1; neighbours 2 Sn at 2.56–2.93 Å, 1 K at 3.14 Å
Volume 552.0 Å³ per formula unit, formation energy -25.99 eV per formula unit

NaMnCPO7
Space group P1 (No. 1), 22 atoms in the conventional cell
Cell: a = 4.944 Å, b = 6.020 Å, c = 9.151 Å, α = 85.24 °, β = 87.49 °, γ = 87.02 °
Na ×1; neighbours 7 O at 2.25–2.73 Å
Na ×1; neighbours 6 O at 2.24–2.99 Å
Mn ×1; neighbours 6 O at 1.85–1.92 Å, 1 C at 2.34 Å
Mn ×1; neighbours 6 O at 1.87–1.91 Å, 1 C at 2.34 Å
P ×1; neighbours 4 O at 1.52–1.55 Å
P ×1; neighbours 4 O at 1.52–1.54 Å
C ×1; neighbours 3 O at 1.21–1.33 Å, 1 Mn at 2.34 Å
C ×1; neighbours 3 O at 1.21–1.33 Å, 1 Mn at 2.34 Å
O ×1; neighbours 1 C at 1.21 Å, 1 Na at 2.25 Å
O ×1; neighbours 1 C at 1.32 Å, 1 Mn at 1.90 Å, 1 Na at 2.49 Å
O ×1; neighbours 1 C at 1.33 Å, 1 Mn at 1.89 Å, 1 Na at 2.65 Å
O ×1; neighbours 1 P at 1.53 Å, 1 Mn at 1.85 Å
O ×1; neighbours 1 P at 1.55 Å, 1 Mn at 1.89 Å, 2 Na at 2.60–2.68 Å
O ×1; neighbours 1 P at 1.52 Å, 1 Mn at 1.92 Å, 1 Na at 2.38 Å
O ×1; neighbours 1 P at 1.54 Å, 1 Mn at 1.91 Å, 1 Na at 2.73 Å
O ×1; neighbours 1 P at 1.54 Å, 1 Mn at 1.92 Å, 1 Na at 2.61 Å
O ×1; neighbours 1 P at 1.52 Å, 1 Mn at 1.88 Å
O ×1; neighbours 1 P at 1.53 Å, 1 Mn at 1.89 Å, 1 Na at 2.31 Å
O ×1; neighbours 1 P at 1.54 Å, 1 Mn at 1.87 Å, 1 Na at 2.98 Å
O ×1; neighbours 1 C at 1.33 Å, 1 Mn at 1.90 Å, 1 Na at 2.43 Å
O ×1; neighbours 1 C at 1.32 Å, 1 Mn at 1.89 Å, 1 Na at 2.99 Å
O ×1; neighbours 1 C at 1.21 Å, 1 Na at 2.24 Å
Volume 135.4 Å³ per formula unit, formation energy -22.18 eV per formula unit

Na4TeO5
Space group P-1 (No. 2), 20 atoms in the conventional cell
Cell: a = 5.659 Å, b = 5.688 Å, c = 8.461 Å, α = 108.94 °, β = 101.43 °, γ = 102.57 °
Na ×2; neighbours 6 O at 2.29–2.57 Å
Na ×2; neighbours 6 O at 2.30–2.68 Å
Na ×2; neighbours 6 O at 2.31–2.49 Å
Na ×1; neighbours 6 O at 2.27–2.79 Å
Na ×1; neighbours 6 O at 2.30–2.35 Å
Te ×2; neighbours 6 O at 1.89–2.06 Å
O ×2; neighbours 1 Te at 1.91 Å, 5 Na at 2.32–2.50 Å
O ×2; neighbours 1 Te at 1.90 Å, 5 Na at 2.27–2.61 Å
O ×2; neighbours 1 Te at 1.91 Å, 5 Na at 2.30–2.52 Å
O ×2; neighbours 2 Te at 2.05 Å, 4 Na at 2.30–2.68 Å
O ×2; neighbours 1 Te at 1.89 Å, 5 Na at 2.29–2.79 Å
Volume 120.3 Å³ per formula unit, formation energy -17.76 eV per formula unit

Dy2Sb2O7
Space group Imma (No. 74), 44 atoms in the conventional cell
Cell: a = 7.285 Å, b = 7.597 Å, c = 10.569 Å
Dy ×4; neighbours 8 O at 2.32–2.55 Å
Dy ×4; neighbours 8 O at 2.20–2.81 Å
Sb ×4; neighbours 6 O at 2.24–2.28 Å
Sb ×4; neighbours 6 O at 1.97 Å
O ×16; neighbours 2 Sb at 1.97–2.28 Å, 2 Dy at 2.40–2.55 Å
O ×4; neighbours 2 Sb at 1.97 Å, 2 Dy at 2.81 Å
O ×4; neighbours 2 Sb at 2.24 Å, 2 Dy at 2.32 Å
O ×4; neighbours 4 Dy at 2.20–2.37 Å
Volume 146.2 Å³ per formula unit, formation energy -28.62 eV per formula unit

TcO3F
Space group P2_1/c (No. 14), 20 atoms in the conventional cell
Cell: a = 5.646 Å, b = 5.037 Å, c = 9.281 Å, β = 93.06 °
Tc ×4; neighbours 4 O at 1.67–2.27 Å, 2 F at 2.05–2.13 Å
O ×4; neighbours 1 Tc at 1.67 Å
O ×4; neighbours 2 Tc at 1.73–2.27 Å
O ×4; neighbours 1 Tc at 1.67 Å
F ×4; neighbours 2 Tc at 2.05–2.13 Å
Volume 65.9 Å³ per formula unit, formation energy -7.19 eV per formula unit

Na2Zr4Si3S3O24
Space group P1 (No. 1), 108 atoms in the conventional cell
Cell: a = 8.886 Å, b = 8.894 Å, c = 22.969 Å, α = 89.63 °, β = 89.38 °, γ = 60.05 °
Na: neighbours 5 to 6 O at 2.26–3.05 Å
Zr: neighbours 6 O at 1.91–2.36 Å
Si: neighbours 4 O at 1.60–1.66 Å
S: neighbours 4 O at 1.44–1.48 Å
O: neighbours 0 to 1 Si at 1.60–1.66 Å, 1 Zr at 1.91–2.36 Å, 0 to 1 S at 1.44–1.48 Å, 0 to 2 Na at 2.26–3.05 Å
Volume 524.2 Å³ per formula unit, formation energy -99.03 eV per formula unit